Crystal structure (computed, machine-learned potential, ±0.03 eV/atom)

MgTa2Te4Br10O
Space group P-1 (No. 2), 18 atoms in the conventional cell
Cell: a = 6.729 Å, b = 9.322 Å, c = 9.372 Å, α = 70.72 °, β = 81.19 °, γ = 82.07 °
Mg ×1 at 0.5000 0.0000 0.0000; neighbours 6 Br at 2.61–2.67 Å
Ta ×2 at 0.5454 0.1202 0.6154; neighbours 1 O at 1.87 Å, 5 Br at 2.43–2.71 Å
Te ×2 at 0.9795 0.5798 0.1670; neighbours 2 Te at 2.73–2.75 Å
Te ×2 at 0.7376 0.4187 0.0759; neighbours 2 Te at 2.73–2.75 Å
Br ×2 at 0.5967 0.2649 0.8132; neighbours 1 Mg at 2.61 Å, 1 Ta at 2.71 Å
Br ×2 at 0.3411 0.3521 0.4794; neighbours 1 Ta at 2.47 Å
Br ×2 at 0.8714 0.1949 0.4808; neighbours 1 Ta at 2.43 Å
Br ×2 at 0.2291 0.0299 0.8089; neighbours 1 Ta at 2.61 Å, 1 Mg at 2.67 Å
Br ×2 at 0.2714 0.1181 0.1935; neighbours 1 Mg at 2.62 Å, 1 Ta at 2.64 Å
O ×1 at 0.5000 0.0000 0.5000; neighbours 2 Ta at 1.87 Å
Volume 546.0 Å³ per formula unit, formation energy -0.978 eV/atom